# Crystal structures (calculated, ±5 kJ/mol per atom)

Yb2AgPb
Space group Fm-3m (No. 225), 16 atoms in the conventional cell
Cell: a = 7.492 Å
Yb ×8 at 0.2500 0.2500 0.2500; neighbours 4 Pb at 3.24 Å, 4 Ag at 3.24 Å, 6 Yb at 3.75 Å
Ag ×4 at 0.0000 0.0000 0.5000; neighbours 8 Yb at 3.24 Å
Pb ×4 at 0.5000 0.5000 0.0000; neighbours 8 Yb at 3.24 Å
Volume 105.1 Å³ per formula unit, formation energy −197 kJ/mol

CsAuBr3
Space group I4/mmm (No. 139), 20 atoms in the conventional cell
Cell: a = 7.681 Å, c = 11.236 Å
Cs ×4 at 0.5000 0.0000 0.2500; neighbours 12 Br at 3.86–3.92 Å
Au ×2 at 0.0000 0.0000 0.0000; neighbours 4 Br at 2.45 Å
Au ×2 at 0.0000 0.0000 0.5000; neighbours 6 Br at 2.42–2.98 Å
Br ×4 at 0.0000 0.0000 0.2849; neighbours 1 Au at 2.42 Å, 4 Cs at 3.86 Å
Br ×8 at 0.7742 0.2258 0.0000; neighbours 2 Au at 2.45–2.98 Å, 4 Cs at 3.92 Å
Volume 165.7 Å³ per formula unit, formation energy −471 kJ/mol

Sr2MgTiO4
Space group P1 (No. 1), 8 atoms in the conventional cell
Cell: a = 3.311 Å, b = 3.316 Å, c = 10.936 Å, α = 98.56 °, β = 98.15 °, γ = 90.06 °
Sr ×1 at 0.3618 0.3690 0.7417; neighbours 6 O at 2.41–2.71 Å
Sr ×1 at 0.6364 0.6315 0.2584; neighbours 6 O at 2.40–2.71 Å
Mg ×1 at 0.2495 0.7504 0.5001; neighbours 4 O at 2.06 Å
Ti ×1 at 0.0178 0.9945 0.9990; neighbours 4 O at 1.91–2.00 Å
O ×1 at 0.1958 0.1941 0.3856; neighbours 2 Mg at 2.06 Å, 4 Sr at 2.71 Å
O ×1 at 0.8029 0.8065 0.6143; neighbours 2 Mg at 2.06 Å, 4 Sr at 2.71 Å
O ×1 at 0.5470 0.0514 0.0958; neighbours 2 Ti at 1.91–2.00 Å, 2 Sr at 2.40 Å
O ×1 at 0.9388 0.4526 0.9050; neighbours 2 Ti at 1.93–1.96 Å, 2 Sr at 2.41 Å
Volume 117.5 Å³ per formula unit, formation energy −2000 kJ/mol

La4Ga3FeO12
Space group P-1 (No. 2), 20 atoms in the conventional cell
Cell: a = 5.459 Å, b = 5.460 Å, c = 9.537 Å, α = 90.83 °, β = 106.20 °, γ = 119.16 °
La ×2 at 0.7496 0.3747 0.1247; neighbours 12 O at 2.42–3.11 Å
La ×2 at 0.7501 0.8759 0.6255; neighbours 12 O at 2.42–3.12 Å
Ga ×1 at 0.0000 0.0000 0.0000; neighbours 6 O at 1.97 Å
Ga ×2 at 0.4982 0.7486 0.2485; neighbours 6 O at 1.96 Å
Fe ×1 at 0.0000 0.5000 0.5000; neighbours 6 O at 1.99 Å
O ×2 at 0.3116 0.9370 0.1243; neighbours 2 Ga at 1.97 Å, 4 La at 2.42–3.11 Å
O ×2 at 0.3154 0.4376 0.6270; neighbours 1 Ga at 1.96 Å, 1 Fe at 1.99 Å, 4 La at 2.42–3.11 Å
O ×2 at 0.7468 0.0897 0.4046; neighbours 1 Ga at 1.96 Å, 1 Fe at 1.99 Å, 4 La at 2.42–3.11 Å
O ×2 at 0.7508 0.5950 0.9068; neighbours 2 Ga at 1.97 Å, 4 La at 2.42–3.11 Å
O ×2 at 0.1889 0.5958 0.3423; neighbours 1 Ga at 1.96 Å, 1 Fe at 1.99 Å, 4 La at 2.42–3.12 Å
O ×2 at 0.1881 0.0938 0.8442; neighbours 2 Ga at 1.97 Å, 4 La at 2.42–3.10 Å
Volume 234.5 Å³ per formula unit, formation energy −5833 kJ/mol

Li9Al3P8O29
Space group P-3c1 (No. 165), 98 atoms in the conventional cell
Cell: a = 9.514 Å, c = 13.410 Å
Li ×12 at 0.9000 0.2373 0.0644; neighbours 4 O at 1.94–2.01 Å
Li ×4 at 0.3333 0.6667 0.1191; neighbours 4 O at 1.82–2.13 Å
Li ×2 at 0.0000 0.0000 0.5000; neighbours 6 O at 2.33 Å
Al ×6 at 0.5664 0.0000 0.7500; neighbours 6 O at 1.88 Å
P ×12 at 0.3177 0.0914 0.8433; neighbours 4 O at 1.50–1.59 Å
P ×4 at 0.3333 0.6667 0.8711; neighbours 4 O at 1.50–1.54 Å
O ×12 at 0.7409 0.6631 0.3416; neighbours 1 P at 1.51 Å, 1 Al at 1.89 Å, 1 Li at 1.94 Å
O ×12 at 0.6213 0.1026 0.3301; neighbours 1 P at 1.52 Å, 1 Al at 1.88 Å, 1 Li at 2.13 Å
O ×12 at 0.2267 0.0006 0.5654; neighbours 1 P at 1.50 Å, 3 Li at 1.95–2.33 Å
O ×12 at 0.3264 0.8152 0.3319; neighbours 1 P at 1.54 Å, 1 Al at 1.88 Å, 1 Li at 2.00 Å
O ×6 at 0.2072 0.2072 0.2500; neighbours 2 P at 1.59 Å
O ×4 at 0.6667 0.3333 0.5167; neighbours 1 P at 1.50 Å, 1 Li at 1.82 Å
Volume 525.6 Å³ per formula unit, formation energy −13216 kJ/mol

Er3Au3Sb4
Space group I-43d (No. 220), 40 atoms in the conventional cell
Cell: a = 9.738 Å
Er ×12 at 0.0000 0.2500 0.3750; neighbours 4 Au at 2.98 Å, 8 Sb at 3.32–3.42 Å, 8 Er at 4.55 Å
Sb ×16 at 0.8383 0.1617 0.6617; neighbours 3 Au at 2.74 Å, 6 Er at 3.32–3.42 Å
Au ×12 at 0.5000 0.7500 0.3750; neighbours 4 Sb at 2.74 Å, 4 Er at 2.98 Å
Volume 230.9 Å³ per formula unit, formation energy −869 kJ/mol